Crystal structure (calculated, from a machine-learned potential, ±0.7 kcal/mol per atom)

### Nb3I
Space group P6_3/mmc (No. 194), 8 atoms in the conventional cell
Cell: a = 5.896 Å, c = 5.014 Å
Nb ×6 at 0.1568 0.3137 0.2500; neighbours 2 Nb at 2.77 Å, 4 I at 2.95–3.09 Å
I ×2 at 0.3333 0.6667 0.7500; neighbours 12 Nb at 2.95–3.09 Å
Volume 75.5 Å³ per formula unit, formation energy 49 kcal/mol